## Relaxed crystal structure (calculated, ±0.03 eV per atom)

Li2PtO6
Space group P-1 (No. 2), 9 atoms in the conventional cell
Cell: a = 3.702 Å, b = 5.273 Å, c = 5.350 Å, α = 68.18 °, β = 86.64 °, γ = 75.25 °
Li ×2; neighbours 6 O at 1.97–2.39 Å
Pt ×1; neighbours 6 O at 1.85–2.03 Å
O ×2; neighbours 1 O at 1.41 Å, 1 Pt at 2.01 Å, 1 Li at 2.05 Å
O ×2; neighbours 1 O at 1.41 Å, 1 Pt at 2.03 Å, 2 Li at 2.07–2.26 Å
O ×2; neighbours 1 Pt at 1.85 Å, 3 Li at 1.97–2.39 Å
Volume 93.7 Å³ per formula unit, formation energy -6.40 eV per formula unit